## Relaxed crystal structures (calculated, machine-learned potential, ±3 kJ/mol per atom)

LiFeF4
Space group Pbcn (No. 60), 24 atoms in the conventional cell
Cell: a = 4.563 Å, b = 5.567 Å, c = 9.948 Å
Li ×4; neighbours 6 F at 1.94–2.13 Å
Fe ×4; neighbours 6 F at 1.86–1.97 Å
F ×8; neighbours 2 Fe at 1.96 Å, 1 Li at 2.03 Å
F ×8; neighbours 1 Fe at 1.86 Å, 2 Li at 1.94–2.13 Å
Volume 63.2 Å³ per formula unit, formation energy -1615 kJ/mol

---

FeNbO4
Space group P2 (No. 3), 24 atoms in the conventional cell
Cell: a = 4.623 Å, b = 5.602 Å, c = 9.983 Å, β = 90.20 °
Nb ×2; neighbours 6 O at 1.89–2.08 Å
Nb ×1; neighbours 6 O at 1.92–2.03 Å
Nb ×1; neighbours 6 O at 1.86–2.17 Å
Fe ×1; neighbours 6 O at 1.97–2.06 Å
Fe ×2; neighbours 6 O at 1.91–2.18 Å
Fe ×1; neighbours 6 O at 1.93–2.17 Å
O ×2; neighbours 2 Nb at 1.92–2.17 Å, 1 Fe at 1.97 Å
O ×2; neighbours 1 Fe at 1.96 Å, 2 Nb at 1.97–2.08 Å
O ×2; neighbours 2 Nb at 1.92–2.04 Å, 1 Fe at 2.17 Å
O ×2; neighbours 2 Fe at 1.91–1.98 Å, 1 Nb at 2.07 Å
O ×2; neighbours 1 Nb at 1.86 Å, 2 Fe at 2.05 Å
O ×2; neighbours 1 Nb at 1.89 Å, 2 Fe at 2.00–2.18 Å
O ×2; neighbours 2 Fe at 1.93 Å, 1 Nb at 2.03 Å
O ×2; neighbours 2 Nb at 1.93–1.99 Å, 1 Fe at 2.12 Å
Volume 64.6 Å³ per formula unit, formation energy -1369 kJ/mol